Crystal structure (computed, machine-learned potential, ±0.007 eV/atom)

### I2
Space group Immm (No. 71), 2 atoms in the conventional cell
Cell: a = 2.949 Å, b = 3.654 Å, c = 7.092 Å
I ×2 at 0.0000 0.5000 0.0000
Volume 76.4 Å³ per formula unit, formation energy 0.125 eV/atom

---

Crystal structures (±0.03 eV/atom)

### InI
Space group Cmcm (No. 63), 8 atoms in the conventional cell
Cell: a = 4.762 Å, b = 12.604 Å, c = 4.769 Å
In ×4 at 0.0000 0.3983 0.2500; neighbours 5 I at 3.20–3.41 Å
I ×4 at 0.0000 0.1444 0.2500; neighbours 5 In at 3.20–3.41 Å
Volume 71.6 Å³ per formula unit, formation energy -0.519 eV/atom

### InI3
Space group P2_1/c (No. 14), 16 atoms in the conventional cell
Cell: a = 9.722 Å, b = 5.986 Å, c = 12.057 Å, β = 107.67 °
In ×4 at 0.7911 0.9980 0.9488; neighbours 4 I at 2.65–2.84 Å
I ×4 at 0.3374 0.2186 0.7219; neighbours 1 In at 2.65 Å
I ×4 at 0.0006 0.7411 0.6235; neighbours 2 In at 2.83 Å
I ×4 at 0.6586 0.2253 0.5547; neighbours 1 In at 2.65 Å
Volume 167.2 Å³ per formula unit, formation energy -0.580 eV/atom

### KInI3
Space group Fm-3m (No. 225), 40 atoms in the conventional cell
Cell: a = 12.045 Å
K ×8 at 0.7500 0.2500 0.2500; neighbours 12 I at 4.26 Å
In ×4 at 0.5000 0.5000 0.5000; neighbours 6 I at 3.13 Å
In ×4 at 0.5000 0.5000 0.0000; neighbours 6 I at 2.89 Å
I ×24 at 0.7403 0.0000 0.5000; neighbours 2 In at 2.89–3.13 Å, 4 K at 4.26 Å
Volume 218.4 Å³ per formula unit, formation energy -0.922 eV/atom
Same arrangement of atoms: KTlI3, RbInF3, CsInCl3, KInBr3

### KInI4
Space group Cc (No. 9), 72 atoms in the conventional cell
Cell: a = 21.977 Å, b = 15.184 Å, c = 15.919 Å, β = 130.73 °
K ×4 at 0.5675 0.5495 0.0678; neighbours 7 I at 3.47–3.78 Å
K ×4 at 0.7600 0.8756 0.0096; neighbours 6 I at 3.54–3.75 Å
K ×4 at 0.7293 0.6420 0.4843; neighbours 6 I at 3.42–3.68 Å
In ×4 at 0.7691 0.7400 0.7716; neighbours 4 I at 2.70–2.75 Å
In ×4 at 0.9973 0.9979 0.2623; neighbours 4 I at 2.71–2.73 Å
In ×4 at 0.2230 0.7260 0.7353; neighbours 4 I at 2.69–2.74 Å
I ×4 at 0.7852 0.8295 0.6386; neighbours 1 In at 2.72 Å, 1 K at 3.42 Å
I ×4 at 0.8934 0.0403 0.0442; neighbours 1 In at 2.71 Å, 2 K at 3.60–3.61 Å
I ×4 at 0.6401 0.4564 0.3169; neighbours 1 In at 2.73 Å, 2 K at 3.47 Å
I ×4 at 0.5294 0.6297 0.4016; neighbours 1 In at 2.72 Å, 2 K at 3.50–3.68 Å
I ×4 at 0.8925 0.7599 0.9914; neighbours 1 In at 2.70 Å, 1 K at 3.57 Å
I ×4 at 0.7670 0.5662 0.7223; neighbours 1 In at 2.75 Å, 2 K at 3.50–3.78 Å
I ×4 at 0.6350 0.8011 0.7278; neighbours 1 In at 2.71 Å, 1 K at 3.59 Å
I ×4 at 0.7019 0.3154 0.5688; neighbours 1 In at 2.74 Å, 2 K at 3.54–3.59 Å
I ×4 at 0.8540 0.2970 0.9273; neighbours 1 In at 2.70 Å, 1 K at 3.53 Å
I ×4 at 0.9444 0.8530 0.2981; neighbours 1 In at 2.72 Å, 2 K at 3.57–3.65 Å
I ×4 at 0.2249 0.5531 0.7007; neighbours 1 In at 2.69 Å, 1 K at 3.75 Å
I ×4 at 0.0927 0.7598 0.7179; neighbours 1 In at 2.74 Å, 2 K at 3.55 Å
Volume 335.5 Å³ per formula unit, formation energy -0.944 eV/atom

### K2InSbI6
Space group Fm-3m (No. 225), 40 atoms in the conventional cell
Cell: a = 12.166 Å
K ×8 at 0.2500 0.2500 0.7500; neighbours 12 I at 4.30 Å
In ×4 at 0.0000 0.5000 0.0000; neighbours 6 I at 3.10 Å
Sb ×4 at 0.5000 0.5000 0.0000; neighbours 6 I at 2.98 Å
I ×24 at 0.7452 0.5000 0.0000; neighbours 1 Sb at 2.98 Å, 1 In at 3.10 Å, 4 K at 4.30 Å
Volume 450.1 Å³ per formula unit, formation energy -0.821 eV/atom
Same arrangement of atoms: Sr2InSbO6, Cs2TlScI6, K2TlGaI6, Rb2LiBiCl6

### K2ScInI6
Space group Fm-3m (No. 225), 40 atoms in the conventional cell
Cell: a = 12.142 Å
K ×8 at 0.7500 0.2500 0.7500; neighbours 12 I at 4.30 Å
Sc ×4 at 0.0000 0.5000 0.0000; neighbours 6 I at 2.85 Å
In ×4 at 0.0000 0.5000 0.5000; neighbours 6 I at 3.22 Å
I ×24 at 0.7347 0.5000 0.5000; neighbours 1 Sc at 2.85 Å, 1 In at 3.22 Å, 4 K at 4.30 Å
Volume 447.6 Å³ per formula unit, formation energy -1.245 eV/atom
Same arrangement of atoms: Ba2PuPaO6, Rb2SmAuCl6, Ba2ErUO6, Cs2YAuCl6

### InNI4
Space group Pnna (No. 52), 24 atoms in the conventional cell
Cell: a = 6.459 Å, b = 13.556 Å, c = 10.522 Å
In ×4 at 0.7500 0.0000 0.7086; neighbours 4 I at 2.66–2.86 Å
I ×8 at 0.8584 0.8632 0.5129; neighbours 1 In at 2.86 Å, 2 I at 3.24 Å
I ×8 at 0.4892 0.8969 0.8529; neighbours 1 In at 2.66 Å
N ×4 at 0.0937 0.7500 0.7500
Volume 230.3 Å³ per formula unit, formation energy 0.530 eV/atom

### NaInI4
Space group P2_1/c (No. 14), 24 atoms in the conventional cell
Cell: a = 8.408 Å, b = 7.511 Å, c = 15.342 Å, β = 92.60 °
Na ×4 at 0.6483 0.5008 0.8711; neighbours 6 I at 3.11–3.25 Å
In ×4 at 0.8002 0.6909 0.0992; neighbours 4 I at 2.69–2.75 Å
I ×4 at 0.8252 0.8400 0.9402; neighbours 1 In at 2.70 Å, 1 Na at 3.11 Å
I ×4 at 0.3071 0.6500 0.9305; neighbours 1 In at 2.75 Å, 2 Na at 3.25 Å
I ×4 at 0.5532 0.8529 0.1794; neighbours 1 In at 2.75 Å, 2 Na at 3.21–3.23 Å
I ×4 at 0.0652 0.7082 0.2040; neighbours 1 In at 2.69 Å, 1 Na at 3.14 Å
Volume 242.0 Å³ per formula unit, formation energy -0.909 eV/atom